# Relaxed crystal structures (calculated, ±0.05 eV per atom)

### TlBi2Cl7
Space group P-1 (No. 2), 20 atoms in the conventional cell
Cell: a = 6.803 Å, b = 8.792 Å, c = 10.624 Å, α = 75.76 °, β = 72.90 °, γ = 72.68 °
Tl ×2 at 0.0849 0.6743 0.1354; neighbours 7 Cl at 3.23–3.38 Å
Bi ×2 at 0.3026 0.1360 0.1608; neighbours 6 Cl at 2.52–3.03 Å
Bi ×2 at 0.4399 0.7547 0.5178; neighbours 7 Cl at 2.55–3.26 Å
Cl ×2 at 0.7442 0.0070 0.0154; neighbours 2 Bi at 2.63–2.97 Å, 2 Tl at 3.23–3.38 Å
Cl ×2 at 0.9039 0.2506 0.1937; neighbours 2 Bi at 2.55–3.26 Å, 1 Tl at 3.38 Å
Cl ×2 at 0.1818 0.8450 0.3563; neighbours 2 Bi at 2.63–3.03 Å, 1 Tl at 3.38 Å
Cl ×2 at 0.3468 0.0509 0.6467; neighbours 2 Bi at 2.57–3.05 Å
Cl ×2 at 0.2620 0.3484 0.3316; neighbours 2 Bi at 2.76–2.81 Å, 1 Tl at 3.24 Å
Cl ×2 at 0.6948 0.5529 0.3722; neighbours 2 Bi at 2.55–2.97 Å, 1 Tl at 3.31 Å
Cl ×2 at 0.3505 0.3723 0.9737; neighbours 1 Bi at 2.52 Å, 1 Tl at 3.29 Å
Volume 285.5 Å³ per formula unit, formation energy -10.41 eV per formula unit

### NdAu2Al2
Space group P4/nmm (No. 129), 10 atoms in the conventional cell, origin choice 2
Cell: a = 4.349 Å, c = 10.378 Å
Nd ×2 at 0.7500 0.7500 0.2499; neighbours 9 Al at 3.31–3.95 Å, 9 Au at 3.32–3.95 Å, 4 Nd at 4.35 Å
Al ×2 at 0.7500 0.2500 0.5000; neighbours 4 Au at 2.56 Å, 4 Nd at 3.39 Å
Al ×2 at 0.7500 0.7500 0.8689; neighbours 5 Au at 2.47–2.57 Å, 5 Nd at 3.31–3.95 Å
Au ×2 at 0.7500 0.2500 0.0000; neighbours 4 Al at 2.57 Å, 4 Au at 3.08 Å, 4 Nd at 3.38 Å
Au ×2 at 0.7500 0.7500 0.6304; neighbours 5 Al at 2.47–2.56 Å, 5 Nd at 3.32–3.95 Å
Volume 98.1 Å³ per formula unit, formation energy -3.82 eV per formula unit

### Li3Ni2MnO6
Space group C2/m (No. 12), 24 atoms in the conventional cell
Cell: a = 12.651 Å, b = 2.838 Å, c = 5.772 Å, β = 103.16 °
Li ×2 at 0.0000 0.0000 0.0000; neighbours 6 O at 2.07–2.14 Å
Li ×4 at 0.3307 0.0000 0.6725; neighbours 6 O at 2.06–2.17 Å
Mn ×2 at 0.0000 0.0000 0.5000; neighbours 6 O at 1.90 Å
Ni ×4 at 0.3325 0.0000 0.1626; neighbours 6 O at 1.95–2.10 Å
O ×4 at 0.8455 0.0000 0.4098; neighbours 1 Mn at 1.90 Å, 2 Ni at 1.99 Å, 3 Li at 2.12–2.17 Å
O ×4 at 0.1676 0.0000 0.0688; neighbours 3 Ni at 1.95–2.03 Å, 3 Li at 2.06 Å
O ×4 at 0.9976 0.5000 0.7215; neighbours 2 Mn at 1.91 Å, 3 Li at 2.06–2.14 Å, 1 Ni at 2.10 Å
Volume 100.9 Å³ per formula unit, formation energy -21.53 eV per formula unit

### Ba2Cu2Eu3Mn2O12
Space group I4/mmm (No. 139), 42 atoms in the conventional cell
Cell: a = 3.861 Å, c = 35.135 Å
Ba ×4 at 0.5000 0.5000 0.1033; neighbours 12 O at 2.76–3.08 Å
Eu ×2 at 0.0000 0.0000 0.5000; neighbours 8 O at 2.42 Å
Eu ×4 at 0.5000 0.5000 0.2118; neighbours 9 O at 2.22–2.77 Å
Mn ×4 at 0.0000 0.0000 0.1659; neighbours 6 O at 1.81–2.07 Å
Cu ×4 at 0.5000 0.5000 0.4533; neighbours 5 O at 1.94–2.38 Å
O ×8 at 0.5000 0.0000 0.3285; neighbours 2 Mn at 1.94 Å, 2 Eu at 2.40 Å, 2 Ba at 3.08 Å
O ×4 at 0.0000 0.0000 0.2249; neighbours 1 Mn at 2.07 Å, 5 Eu at 2.22–2.77 Å
O ×8 at 0.0000 0.5000 0.0417; neighbours 2 Cu at 1.94 Å, 2 Eu at 2.42 Å, 2 Ba at 2.90 Å
O ×4 at 0.5000 0.5000 0.3855; neighbours 1 Mn at 1.81 Å, 1 Cu at 2.38 Å, 4 Ba at 2.76 Å
Volume 261.9 Å³ per formula unit, formation energy -53.55 eV per formula unit

### LiMg6Cr
Space group Amm2 (No. 38), 16 atoms in the conventional cell
Cell: a = 5.024 Å, b = 6.314 Å, c = 10.662 Å
Li ×2 at 0.0000 0.5000 0.3343; neighbours 10 Mg at 3.00–3.19 Å, 2 Cr at 3.13 Å
Mg ×4 at 0.0000 0.7414 0.0919; neighbours 2 Li at 3.00–3.19 Å, 2 Cr at 3.03 Å, 8 Mg at 3.05–3.27 Å
Mg ×2 at 0.0000 0.5000 0.8385; neighbours 10 Mg at 3.08–3.14 Å, 2 Li at 3.16 Å
Mg ×4 at 0.5000 0.7559 0.9108; neighbours 2 Li at 3.06 Å, 8 Mg at 3.08–3.23 Å, 2 Cr at 3.09–3.11 Å
Mg ×2 at 0.5000 0.5000 0.6623; neighbours 10 Mg at 3.09–3.14 Å, 2 Cr at 3.16 Å
Cr ×2 at 0.5000 0.5000 0.1600; neighbours 10 Mg at 3.03–3.16 Å, 2 Li at 3.13 Å
Volume 169.1 Å³ per formula unit, formation energy 1.01 eV per formula unit

### Mg14NiGa
Space group Amm2 (No. 38), 32 atoms in the conventional cell
Cell: a = 9.898 Å, b = 6.320 Å, c = 10.708 Å
Mg ×2 at 0.5000 0.0000 0.8352; neighbours 12 Mg at 3.07–3.25 Å
Mg ×2 at 0.5000 0.0000 0.3357; neighbours 12 Mg at 3.06–3.29 Å
Mg ×4 at 0.0000 0.2475 0.6034; neighbours 1 Ni at 2.80 Å, 2 Ga at 2.94–3.29 Å, 8 Mg at 2.96–3.19 Å
Mg ×4 at 0.5000 0.2484 0.5809; neighbours 12 Mg at 3.06–3.30 Å
Mg ×8 at 0.7776 0.2579 0.4101; neighbours 1 Ni at 2.85 Å, 1 Ga at 2.86 Å, 10 Mg at 3.02–3.30 Å
Mg ×4 at 0.7557 0.0000 0.6673; neighbours 1 Ni at 2.92 Å, 11 Mg at 2.96–3.21 Å
Mg ×4 at 0.7492 0.0000 0.1651; neighbours 11 Mg at 3.02–3.16 Å, 1 Ga at 3.07 Å
Ga ×2 at 0.0000 0.0000 0.3334; neighbours 10 Mg at 2.86–3.29 Å
Ni ×2 at 0.0000 0.0000 0.8198; neighbours 8 Mg at 2.80–2.92 Å
Volume 334.9 Å³ per formula unit, formation energy 0.08 eV per formula unit